Crystal structure (calculated, from a machine-learned potential, ±0.03 eV per atom)

### Ba2ZnLa2W2O12
Space group R-3m (No. 166), 57 atoms in the conventional cell
Cell: a = 5.579 Å, c = 26.870 Å
Ba ×6 at 0.3333 0.6667 0.9581; neighbours 12 O at 2.79–2.89 Å
La ×6 at 0.3333 0.6667 0.7972; neighbours 12 O at 2.60–2.79 Å
Zn ×3 at 0.0000 0.0000 0.0000; neighbours 6 O at 2.09 Å
W ×6 at 0.6667 0.3333 0.7574; neighbours 6 O at 1.88–1.95 Å
O ×18 at 0.5028 0.4972 0.7149; neighbours 1 W at 1.95 Å, 1 Zn at 2.09 Å, 1 La at 2.75 Å, 3 Ba at 2.79–2.89 Å
O ×18 at 0.8331 0.6662 0.7938; neighbours 1 W at 1.88 Å, 3 La at 2.60–2.79 Å, 1 Ba at 2.80 Å
Volume 241.4 Å³ per formula unit, formation energy -55.56 eV per formula unit